# Relaxed crystal structures (computed, ±3 kJ/mol per atom)

MgCl2
Space group Pmma (No. 51), 6 atoms in the conventional cell
Cell: a = 6.202 Å, b = 3.594 Å, c = 6.080 Å
Mg ×2 at 0.0000 0.5000 0.5000; neighbours 6 Cl at 2.35–2.61 Å
Cl ×2 at 0.7500 0.5000 0.7909; neighbours 2 Mg at 2.35 Å
Cl ×2 at 0.7500 0.0000 0.3213; neighbours 4 Mg at 2.61 Å
Volume 67.8 Å³ per formula unit, formation energy -598 kJ/mol

MgCl2
Space group R-3m (No. 166), 9 atoms in the conventional cell
Cell: a = 3.617 Å, c = 17.478 Å
Mg ×3 at 0.6667 0.3333 0.3333; neighbours 6 Cl at 2.49 Å
Cl ×6 at 0.0000 0.0000 0.2557; neighbours 3 Mg at 2.49 Å
Volume 66.0 Å³ per formula unit, formation energy -644 kJ/mol

Sr4MgMn3Cl2O8
Space group I-4m2 (No. 119), 36 atoms in the conventional cell
Cell: a = 3.813 Å, c = 40.630 Å
Sr ×4 at 0.5000 0.0000 0.3918; neighbours 4 O at 2.46 Å, 4 Cl at 3.04 Å
Sr ×4 at 0.5000 0.0000 0.2953; neighbours 12 O at 2.65–3.04 Å
Mg ×2 at 0.5000 0.5000 0.5000
Mn ×2 at 0.0000 0.5000 0.2500; neighbours 6 O at 1.91 Å
Mn ×4 at 0.5000 0.0000 0.6545; neighbours 5 O at 1.93–1.96 Å
Cl ×4 at 0.0000 0.5000 0.4265; neighbours 4 Sr at 3.04 Å
O ×4 at 0.5000 0.5000 0.3535; neighbours 2 Mn at 1.93 Å, 4 Sr at 2.46–3.04 Å
O ×4 at 0.0000 0.0000 0.7500; neighbours 2 Mn at 1.91 Å, 4 Sr at 2.65 Å
O ×4 at 0.0000 0.0000 0.3535; neighbours 2 Mn at 1.93 Å, 4 Sr at 2.46–3.04 Å
O ×4 at 0.0000 0.5000 0.2971; neighbours 2 Mn at 1.92–1.96 Å, 4 Sr at 2.70 Å
Volume 295.4 Å³ per formula unit, formation energy -4274 kJ/mol

Sr4MgMn2Cl2O6
Space group P-4m2 (No. 115), 15 atoms in the conventional cell
Cell: a = 4.070 Å, c = 14.393 Å
Sr ×2 at 0.5000 0.0000 0.1356; neighbours 9 O at 2.45–3.13 Å
Sr ×2 at 0.5000 0.0000 0.3546; neighbours 4 O at 2.59–2.71 Å, 5 Cl at 3.07–3.11 Å
Mg ×1 at 0.5000 0.5000 0.0000; neighbours 4 O at 2.16 Å
Mn ×2 at 0.0000 0.5000 0.2199; neighbours 5 O at 2.04–2.43 Å, 1 Cl at 3.01 Å
Cl ×2 at 0.0000 0.5000 0.4293; neighbours 1 Mn at 3.01 Å, 5 Sr at 3.07–3.11 Å
O ×2 at 0.0000 0.0000 0.2432; neighbours 2 Mn at 2.06 Å, 4 Sr at 2.56–2.59 Å
O ×2 at 0.5000 0.5000 0.2301; neighbours 2 Mn at 2.04 Å, 4 Sr at 2.45–2.71 Å
O ×2 at 0.0000 0.5000 0.0509; neighbours 2 Mg at 2.16 Å, 1 Mn at 2.43 Å, 5 Sr at 2.68–3.13 Å
Volume 238.5 Å³ per formula unit, formation energy -3638 kJ/mol

Sr4MgMn2Cl2O6
Space group P4mm (No. 99), 15 atoms in the conventional cell
Cell: a = 3.872 Å, c = 17.683 Å
Sr ×1 at 0.5000 0.5000 0.1038; neighbours 9 O at 2.50–2.83 Å
Sr ×1 at 0.0000 0.0000 0.9558; neighbours 9 O at 2.34–3.07 Å
Sr ×1 at 0.5000 0.5000 0.3068; neighbours 4 O at 2.46 Å, 5 Cl at 3.09–3.54 Å
Sr ×1 at 0.0000 0.0000 0.5601; neighbours 5 Cl at 2.89–3.04 Å
Mg ×1 at 0.0000 0.0000 0.7776; neighbours 4 O at 2.08 Å
Mn ×1 at 0.0000 0.0000 0.2023; neighbours 5 O at 1.96–2.02 Å
Mn ×1 at 0.5000 0.5000 0.8455; neighbours 5 O at 1.98–2.07 Å
Cl ×1 at 0.0000 0.0000 0.3883; neighbours 5 Sr at 3.04–3.09 Å
Cl ×1 at 0.5000 0.5000 0.5071; neighbours 5 Sr at 2.89–3.54 Å
O ×2 at 0.0000 0.5000 0.2207; neighbours 2 Mn at 1.96 Å, 4 Sr at 2.46–2.83 Å
O ×2 at 0.5000 0.0000 0.8209; neighbours 2 Mn at 1.98 Å, 2 Mg at 2.08 Å, 2 Sr at 3.07 Å
O ×1 at 0.0000 0.0000 0.0880; neighbours 1 Mn at 2.02 Å, 5 Sr at 2.34–2.75 Å
O ×1 at 0.5000 0.5000 0.9626; neighbours 1 Mn at 2.07 Å, 5 Sr at 2.50–2.74 Å
Volume 265.1 Å³ per formula unit, formation energy -3674 kJ/mol

MgMo2Cl8O2
Space group P1 (No. 1), 13 atoms in the conventional cell
Cell: a = 5.915 Å, b = 6.547 Å, c = 7.948 Å, α = 103.99 °, β = 109.66 °, γ = 90.65 °
Mg ×1 at 0.3559 0.3108 0.7942; neighbours 1 O at 2.14 Å, 5 Cl at 2.40–2.79 Å
Mo ×1 at 0.9429 0.7356 0.7863; neighbours 1 O at 1.69 Å, 5 Cl at 2.27–2.85 Å
Mo ×1 at 0.0717 0.2633 0.2216; neighbours 1 O at 1.65 Å, 5 Cl at 2.27–2.76 Å
Cl ×1 at 0.1930 0.9359 0.6902; neighbours 1 Mo at 2.39 Å, 1 Mg at 2.46 Å
Cl ×1 at 0.8302 0.0728 0.3098; neighbours 1 Mo at 2.27 Å
Cl ×1 at 0.4035 0.2599 0.4952; neighbours 1 Mo at 2.39 Å, 1 Mg at 2.43 Å
Cl ×1 at 0.6397 0.7434 0.5227; neighbours 1 Mo at 2.27 Å
Cl ×1 at 0.3820 0.3673 0.1097; neighbours 1 Mg at 2.40 Å, 1 Mo at 2.45 Å
Cl ×1 at 0.6548 0.6431 0.9118; neighbours 1 Mo at 2.38 Å, 1 Mg at 2.56 Å
Cl ×1 at 0.8002 0.1462 0.8997; neighbours 2 Mo at 2.44–2.85 Å, 1 Mg at 2.79 Å
Cl ×1 at 0.2104 0.8710 0.0970; neighbours 2 Mo at 2.38–2.76 Å
O ×1 at 0.9919 0.5038 0.2762; neighbours 1 Mo at 1.65 Å
O ×1 at 0.0637 0.5051 0.7427; neighbours 1 Mo at 1.69 Å, 1 Mg at 2.14 Å
Volume 279.8 Å³ per formula unit, formation energy -1816 kJ/mol

MgMo2Cl8O2
Space group P-1 (No. 2), 13 atoms in the conventional cell
Cell: a = 6.133 Å, b = 7.164 Å, c = 7.288 Å, α = 104.01 °, β = 93.22 °, γ = 108.10 °
Mg ×1 at 0.5000 0.0000 0.0000; neighbours 6 Cl at 2.47–2.49 Å
Mo ×2 at 0.0753 0.2241 0.2767; neighbours 1 O at 1.64 Å, 5 Cl at 2.28–3.05 Å
Cl ×2 at 0.8118 0.3345 0.1159; neighbours 1 Mo at 2.37 Å, 1 Mg at 2.47 Å
Cl ×2 at 0.6373 0.4826 0.7187; neighbours 1 Mo at 2.28 Å
Cl ×2 at 0.6472 0.9414 0.6877; neighbours 1 Mo at 2.39 Å, 1 Mg at 2.49 Å
Cl ×2 at 0.1985 0.1203 0.8737; neighbours 2 Mo at 2.45–3.05 Å, 1 Mg at 2.49 Å
O ×2 at 0.9922 0.7368 0.5054; neighbours 1 Mo at 1.64 Å
Volume 292.3 Å³ per formula unit, formation energy -1865 kJ/mol

MgTb2Mo2Cl2O8
Space group C2 (No. 5), 30 atoms in the conventional cell
Cell: a = 12.139 Å, b = 5.940 Å, c = 7.154 Å, β = 101.83 °
Tb ×4 at 0.1874 0.4566 0.3479; neighbours 6 O at 2.19–2.49 Å, 2 Cl at 2.84–3.62 Å
Mg ×2 at 0.5000 0.3021 0.5000; neighbours 4 O at 2.10–2.12 Å, 2 Cl at 2.53 Å
Mo ×4 at 0.1416 0.4705 0.7838; neighbours 4 O at 1.76–1.92 Å
Cl ×4 at 0.4248 0.5395 0.7405; neighbours 1 Mg at 2.53 Å, 2 Tb at 2.84–3.62 Å
O ×4 at 0.1847 0.4990 0.0332; neighbours 1 Mo at 1.76 Å, 1 Tb at 2.26 Å
O ×4 at 0.3169 0.7479 0.3582; neighbours 1 Mo at 1.80 Å, 2 Tb at 2.33–2.45 Å
O ×4 at 0.0088 0.5456 0.2979; neighbours 1 Mo at 1.85 Å, 1 Mg at 2.12 Å, 1 Tb at 2.19 Å
O ×4 at 0.3329 0.2096 0.3838; neighbours 1 Mo at 1.92 Å, 1 Mg at 2.10 Å, 2 Tb at 2.27–2.49 Å
Volume 252.5 Å³ per formula unit, formation energy -3730 kJ/mol

* * *

# Relaxed crystal structure

### MgY2Mo2Cl2O8
Space group P1 (No. 1), 15 atoms in the conventional cell
Cell: a = 5.506 Å, b = 6.791 Å, c = 6.850 Å, α = 64.83 °, β = 80.16 °, γ = 80.81 °
Y ×1 at 0.0748 0.8054 0.3860; neighbours 5 O at 2.18–2.46 Å, 2 Cl at 2.86–3.31 Å
Y ×1 at 0.9247 0.2275 0.5763; neighbours 5 O at 2.20–2.33 Å, 2 Cl at 2.84–3.23 Å
Mg ×1 at 0.9875 0.3843 0.9905; neighbours 4 O at 1.97–2.14 Å, 1 Cl at 2.54 Å
Mo ×1 at 0.4042 0.3522 0.2149; neighbours 5 O at 1.76–2.07 Å, 1 Cl at 2.73 Å
Mo ×1 at 0.5912 0.6988 0.7461; neighbours 5 O at 1.77–2.13 Å, 1 Cl at 2.60 Å
Cl ×1 at 0.7292 0.0702 0.0869; neighbours 1 Mg at 2.54 Å, 1 Mo at 2.73 Å, 2 Y at 2.86–3.23 Å
Cl ×1 at 0.2806 0.9705 0.8637; neighbours 1 Mo at 2.60 Å, 2 Y at 2.84–3.31 Å
O ×1 at 0.8714 0.5015 0.6849; neighbours 1 Mo at 1.99 Å, 1 Mg at 2.07 Å, 2 Y at 2.24–2.46 Å
O ×1 at 0.1415 0.5146 0.3172; neighbours 1 Mo at 1.90 Å, 2 Y at 2.18–2.33 Å
O ×1 at 0.6724 0.5639 0.0409; neighbours 2 Mo at 1.93–2.07 Å, 1 Mg at 2.02 Å
O ×1 at 0.5808 0.2740 0.4329; neighbours 1 Mo at 1.76 Å, 1 Y at 2.20 Å
O ×1 at 0.3302 0.4662 0.9211; neighbours 2 Mo at 1.92–2.13 Å, 1 Mg at 1.97 Å
O ×1 at 0.4269 0.7585 0.5241; neighbours 1 Mo at 1.77 Å, 1 Y at 2.22 Å
O ×1 at 0.1351 0.1617 0.2851; neighbours 1 Mo at 1.98 Å, 1 Mg at 2.14 Å, 2 Y at 2.28–2.31 Å
O ×1 at 0.8403 0.8964 0.6376; neighbours 1 Mo at 1.90 Å, 2 Y at 2.22 Å
Volume 227.3 Å³ per formula unit, formation energy -3756 kJ/mol